## Crystal structures (calculated, from a machine-learned potential, ±0.05 eV per atom)

La12Sn5S28
Space group P1 (No. 1), 45 atoms in the conventional cell
Cell: a = 10.283 Å, b = 11.889 Å, c = 11.897 Å, α = 96.86 °, β = 115.60 °, γ = 115.62 °
La ×1 at 0.6246 0.7545 0.9919; neighbours 8 S at 2.89–3.09 Å
La ×1 at 0.1141 0.2462 0.4607; neighbours 8 S at 2.83–3.54 Å
La ×1 at 0.3076 0.5258 0.1785; neighbours 8 S at 2.81–3.58 Å
La ×1 at 0.8254 0.0571 0.6885; neighbours 8 S at 2.90–3.08 Å
La ×1 at 0.1684 0.8013 0.9385; neighbours 8 S at 2.87–3.11 Å
La ×1 at 0.6382 0.2907 0.4182; neighbours 8 S at 2.81–3.54 Å
La ×1 at 0.3554 0.2265 0.0085; neighbours 8 S at 2.83–3.19 Å
La ×1 at 0.8568 0.7169 0.4918; neighbours 8 S at 2.91–3.33 Å
La ×1 at 0.6423 0.4179 0.7869; neighbours 8 S at 2.90–3.35 Å
La ×1 at 0.1676 0.9478 0.2925; neighbours 8 S at 2.81–3.17 Å
La ×1 at 0.8368 0.1805 0.0539; neighbours 8 S at 2.82–3.12 Å
La ×1 at 0.3069 0.6751 0.5338; neighbours 8 S at 2.91–3.34 Å
Sn ×1 at 0.8237 0.4869 0.1559; neighbours 4 S at 2.35–2.40 Å
Sn ×1 at 0.3216 0.9910 0.6556; neighbours 4 S at 2.34–2.41 Å
Sn ×1 at 0.0801 0.4107 0.7400; neighbours 4 S at 2.34–2.40 Å
Sn ×1 at 0.5710 0.9097 0.2442; neighbours 4 S at 2.33–2.41 Å
Sn ×1 at 0.7523 0.7535 0.7540; neighbours 6 S at 2.55–2.60 Å
S ×1 at 0.8990 0.7441 0.9891; neighbours 1 Sn at 2.59 Å, 4 La at 2.89–3.35 Å
S ×1 at 0.4027 0.2370 0.5052; neighbours 4 La at 2.83–3.08 Å
S ×1 at 0.1546 0.4236 0.3198; neighbours 4 La at 2.81–3.12 Å
S ×1 at 0.6678 0.9118 0.8229; neighbours 1 Sn at 2.58 Å, 4 La at 2.94–3.34 Å
S ×1 at 0.5556 0.4539 0.2881; neighbours 4 La at 2.81–3.12 Å
S ×1 at 0.0346 0.9440 0.7902; neighbours 1 Sn at 2.60 Å, 4 La at 2.92–3.33 Å
S ×1 at 0.0842 0.2535 0.9803; neighbours 4 La at 2.83–3.05 Å
S ×1 at 0.6130 0.7596 0.5201; neighbours 1 Sn at 2.55 Å, 4 La at 2.91–3.58 Å
S ×1 at 0.8290 0.5905 0.6856; neighbours 1 Sn at 2.56 Å, 4 La at 2.92–3.54 Å
S ×1 at 0.3409 0.0677 0.1700; neighbours 4 La at 2.81–3.10 Å
S ×1 at 0.4690 0.5649 0.7118; neighbours 1 Sn at 2.57 Å, 4 La at 2.91–3.54 Å
S ×1 at 0.9367 0.0348 0.2048; neighbours 4 La at 2.82–3.09 Å
S ×1 at 0.5275 0.9463 0.0397; neighbours 1 Sn at 2.41 Å, 3 La at 2.87–3.11 Å
S ×1 at 0.0204 0.4474 0.5353; neighbours 1 Sn at 2.39 Å, 3 La at 3.03–3.11 Å
S ×1 at 0.6479 0.7461 0.2421; neighbours 1 Sn at 2.40 Å, 3 La at 2.90–3.00 Å
S ×1 at 0.1670 0.2544 0.7289; neighbours 1 Sn at 2.40 Å, 3 La at 2.98–3.19 Å
S ×1 at 0.2937 0.7735 0.2090; neighbours 1 Sn at 2.40 Å, 3 La at 3.00–3.15 Å
S ×1 at 0.7967 0.2897 0.6970; neighbours 1 Sn at 2.40 Å, 3 La at 2.90–3.03 Å
S ×1 at 0.7107 0.2841 0.1936; neighbours 1 Sn at 2.38 Å, 3 La at 2.95–3.07 Å
S ×1 at 0.2095 0.7857 0.6943; neighbours 1 Sn at 2.41 Å, 3 La at 2.93–3.11 Å
S ×1 at 0.5751 0.4828 0.9984; neighbours 1 Sn at 2.40 Å, 3 La at 2.96–3.06 Å
S ×1 at 0.0705 0.9804 0.4985; neighbours 1 Sn at 2.38 Å, 3 La at 2.91–3.11 Å
S ×1 at 0.9324 0.4507 0.0229; neighbours 1 Sn at 2.39 Å, 3 La at 2.90–3.09 Å
S ×1 at 0.4405 0.9535 0.5319; neighbours 1 Sn at 2.39 Å, 3 La at 2.98–3.08 Å
S ×1 at 0.5171 0.1769 0.8596; neighbours 1 Sn at 2.34 Å, 3 La at 3.00–3.07 Å
S ×1 at 0.0173 0.6916 0.3424; neighbours 1 Sn at 2.35 Å, 3 La at 2.97–3.03 Å
S ×1 at 0.2718 0.6033 0.9381; neighbours 1 Sn at 2.34 Å, 3 La at 2.97–3.03 Å
S ×1 at 0.7718 0.1062 0.4371; neighbours 1 Sn at 2.33 Å, 3 La at 2.98–3.03 Å
Volume 1095.6 Å³ per formula unit, formation energy -83.32 eV per formula unit

KPSe6
Space group Pca2_1 (No. 29), 32 atoms in the conventional cell
Cell: a = 11.534 Å, b = 6.777 Å, c = 11.137 Å
K ×4 at 0.3651 0.8090 0.3573; neighbours 12 Se at 3.31–4.12 Å
P ×4 at 0.3272 0.2271 0.6573; neighbours 4 Se at 2.16–2.30 Å
Se ×4 at 0.3635 0.9168 0.6836; neighbours 1 P at 2.16 Å, 3 K at 3.35–4.12 Å
Se ×4 at 0.6236 0.9360 0.4601; neighbours 2 Se at 2.36–2.39 Å, 2 K at 3.31–3.47 Å
Se ×4 at 0.6347 0.5651 0.2989; neighbours 1 P at 2.16 Å, 2 K at 3.58–3.73 Å
Se ×4 at 0.6351 0.7352 0.6326; neighbours 1 P at 2.25 Å, 1 Se at 2.36 Å, 1 K at 3.98 Å
Se ×4 at 0.1012 0.7427 0.5455; neighbours 2 Se at 2.36–2.39 Å, 2 K at 3.52–3.72 Å
Se ×4 at 0.4110 0.3264 0.4804; neighbours 1 P at 2.30 Å, 1 Se at 2.36 Å, 2 K at 3.59–3.80 Å
Volume 217.6 Å³ per formula unit, formation energy -3.12 eV per formula unit

Eu4Bi3
Space group I-43d (No. 220), 28 atoms in the conventional cell
Cell: a = 9.864 Å
Eu ×16 at 0.6772 0.8228 0.1772; neighbours 6 Bi at 3.30–3.53 Å, 11 Eu at 3.78–4.73 Å
Bi ×12 at 0.5000 0.7500 0.8750; neighbours 8 Eu at 3.30–3.53 Å
Volume 239.9 Å³ per formula unit, formation energy -7.90 eV per formula unit
Same arrangement of atoms: Sm4Sn3, Nd4Bi3, Sm4Sb3, Sm4Bi3


## Polymorphs of Mg14LaSn (±2 kcal/mol)

a) Amm2, 382.8 Å³ per formula unit, energy above the lowest 0.0 kcal/mol; a = 10.386 Å, b = 6.449 Å, c = 11.431 Å
   La: 2 Sn at 3.23 Å, 10 Mg at 3.27–3.30 Å
   Mg: 8 to 12 Mg at 3.12–3.34 Å, 0 to 2 Sn at 3.14–3.43 Å, 0 to 2 La at 3.27–3.30 Å
   Sn: 10 Mg at 3.14–3.43 Å, 2 La at 3.23 Å

b) P-6m2, 383.4 Å³ per formula unit, energy above the lowest 12.5 kcal/mol; a = 6.526 Å, c = 10.395 Å
   La: 12 Mg at 3.26–3.29 Å
   Mg: 10 to 12 Mg at 3.11–3.41 Å, 0 to 2 Sn at 3.14–3.26 Å, 0 to 2 La at 3.26–3.29 Å
   Sn: 12 Mg at 3.14–3.26 Å


## Crystal structures (±1.2 kcal/mol per atom)

LaNiSn
Space group Pnma (No. 62), 12 atoms in the conventional cell
Cell: a = 7.659 Å, b = 4.646 Å, c = 7.534 Å
La ×4 at 0.4775 0.7500 0.8058
Ni ×4 at 0.3181 0.2500 0.5804
Sn ×4 at 0.6848 0.2500 0.5938
Volume 67.0 Å³ per formula unit, formation energy −50 kcal/mol

LuGeO3
Space group Pm (No. 6), 5 atoms in the conventional cell
Cell: a = 4.536 Å, b = 3.582 Å, c = 5.123 Å, β = 114.44 °
Lu ×1 at 0.1596 0.0000 0.7926
Ge ×1 at 0.5291 0.5000 0.4701
O ×1 at 0.9497 0.5000 0.5202
O ×1 at 0.5494 0.0000 0.6285
O ×1 at 0.3122 0.5000 0.0886
Volume 75.8 Å³ per formula unit, formation energy −292 kcal/mol

KLi2FeO3
Space group P2_1/m (No. 11), 14 atoms in the conventional cell
Cell: a = 5.408 Å, b = 5.911 Å, c = 5.445 Å, β = 106.06 °
K ×2 at 0.2647 0.7500 0.8859
Li ×4 at 0.6984 0.5344 0.6676
Fe ×2 at 0.8304 0.7500 0.3076
O ×2 at 0.0000 0.0000 0.5000
O ×2 at 0.2150 0.2500 0.0378
O ×2 at 0.4865 0.2500 0.6110
Volume 83.6 Å³ per formula unit, formation energy −305 kcal/mol

Ca15NiIr4O24
Space group C2 (No. 5), 88 atoms in the conventional cell
Cell: a = 9.134 Å, b = 9.257 Å, c = 13.027 Å, β = 91.37 °
Ca ×2 at 0.0000 0.1095 0.0000
Ca ×2 at 0.0000 0.1107 0.5000
Ca ×4 at 0.8217 0.5739 0.1769
Ca ×4 at 0.8180 0.5661 0.6813
Ca ×4 at 0.1802 0.4341 0.0674
Ca ×4 at 0.1824 0.4293 0.5699
Ca ×4 at 0.9967 0.8857 0.2441
Ca ×2 at 0.0000 0.7462 0.5000
Ca ×4 at 0.9976 0.2498 0.2494
Ni ×2 at 0.0000 0.7531 0.0000
Ir ×4 at 0.2468 0.7521 0.1228
Ir ×4 at 0.2506 0.7480 0.6260
O ×4 at 0.6211 0.4216 0.0828
O ×4 at 0.6294 0.4224 0.5900
O ×4 at 0.0581 0.6460 0.1387
O ×4 at 0.0649 0.6372 0.6564
O ×4 at 0.2304 0.6938 0.9763
O ×4 at 0.2403 0.6819 0.4768
O ×4 at 0.2373 0.3156 0.2261
O ×4 at 0.2454 0.3116 0.7285
O ×4 at 0.0666 0.3626 0.9021
O ×4 at 0.0652 0.3595 0.4030
O ×4 at 0.6284 0.5737 0.3381
O ×4 at 0.6323 0.5755 0.8398
Volume 550.6 Å³ per formula unit, formation energy −2560 kcal/mol

Y2SeO2
Space group P-3m1 (No. 164), 5 atoms in the conventional cell
Cell: a = 3.810 Å, c = 6.764 Å
Y ×2 at 0.3333 0.6667 0.2903
Se ×1 at 0.0000 0.0000 0.0000
O ×2 at 0.3333 0.6667 0.6262
Volume 85.0 Å³ per formula unit, formation energy −405 kcal/mol
Same arrangement of atoms: Y2ClO2, Np2SO2, Ti2N2S, La2SeO2

SrCd11
Space group I4_1/amd (No. 141), 48 atoms in the conventional cell, origin choice 2
Cell: a = 11.878 Å, c = 7.635 Å
Sr ×4 at 0.0000 0.2500 0.3750
Cd ×32 at 0.2039 0.8709 0.9248
Cd ×8 at 0.5000 0.0000 0.5000
Cd ×4 at 0.0000 0.7500 0.1250
Volume 269.3 Å³ per formula unit, formation energy −42 kcal/mol
Same arrangement of atoms: BaCd11, CeZn11, EuZn11, LaZn11

Nd7Br3O18
Space group P6_3/m (No. 176), 56 atoms in the conventional cell
Cell: a = 15.533 Å, c = 4.231 Å
Nd ×6 at 0.8855 0.3451 0.2500
Nd ×6 at 0.1307 0.2638 0.2500
Nd ×2 at 0.3333 0.6667 0.2500
Br ×6 at 0.6191 0.0602 0.2500
O ×6 at 0.3632 0.5285 0.2500
O ×6 at 0.9395 0.2278 0.2500
O ×6 at 0.9563 0.1426 0.2500
O ×6 at 0.2614 0.4402 0.2500
O ×6 at 0.7903 0.0489 0.2500
O ×6 at 0.7044 0.2753 0.2500
Volume 442.1 Å³ per formula unit, formation energy −1298 kcal/mol

BaF2
Space group Pnma (No. 62), 12 atoms in the conventional cell
Cell: a = 6.654 Å, b = 4.010 Å, c = 7.883 Å
Ba ×4 at 0.2488 0.7500 0.6166
F ×4 at 0.0300 0.2500 0.8304
F ×4 at 0.6421 0.2500 0.0694
Volume 52.6 Å³ per formula unit, formation energy −288 kcal/mol